Relaxed crystal structures (computed, machine-learned potential, ±5 kJ/mol per atom)

RbTlCl2
Space group Fd-3m (No. 227), 64 atoms in the conventional cell, origin choice 2
Cell: a = 12.884 Å
Rb ×16 at 0.0000 0.2500 0.7500
Tl ×16 at 0.0000 0.7500 0.7500
Cl ×32 at 0.2488 0.7488 0.7488
Volume 133.7 Å³ per formula unit, formation energy -634 kJ/mol

EuTiO3
Space group I4/mcm (No. 140), 20 atoms in the conventional cell
Cell: a = 5.471 Å, c = 7.805 Å
Eu ×4 at 0.5000 0.0000 0.2500
Ti ×4 at 0.0000 0.0000 0.5000
O ×4 at 0.0000 0.0000 0.2500
O ×8 at 0.2206 0.7206 0.0000
Volume 58.4 Å³ per formula unit, formation energy -1678 kJ/mol

Nb10Al3Si3
Space group Fmm2 (No. 42), 64 atoms in the conventional cell
Cell: a = 5.099 Å, b = 14.319 Å, c = 14.402 Å
Nb ×8 at 0.0000 0.3223 0.9011
Nb ×8 at 0.0000 0.6794 0.0978
Nb ×8 at 0.5000 0.6001 0.1763
Nb ×8 at 0.5000 0.4000 0.8263
Nb ×8 at 0.7499 0.5000 0.9980
Al ×8 at 0.2500 0.2500 0.2499
Al ×4 at 0.0000 0.5000 0.1643
Si ×4 at 0.0000 0.5000 0.8350
Si ×8 at 0.5000 0.3371 0.0008
Volume 262.9 Å³ per formula unit, formation energy -742 kJ/mol

Ba10Cu15Y5O33
Space group P-1 (No. 2), 63 atoms in the conventional cell
Cell: a = 5.445 Å, b = 12.903 Å, c = 13.824 Å, α = 114.45 °, β = 100.08 °, γ = 90.54 °
Ba ×2 at 0.1481 0.1918 0.2727
Ba ×2 at 0.3454 0.1938 0.6747
Ba ×2 at 0.5370 0.1839 0.0734
Ba ×2 at 0.7320 0.1931 0.4801
Ba ×2 at 0.9284 0.1919 0.8808
Y ×2 at 0.1998 0.4994 0.3998
Y ×2 at 0.4003 0.5025 0.8013
Y ×1 at 0.0000 0.5000 0.0000
Cu ×2 at 0.0715 0.3573 0.1429
Cu ×2 at 0.6746 0.3590 0.3439
Cu ×2 at 0.2704 0.3605 0.5436
Cu ×2 at 0.8739 0.3610 0.7451
Cu ×2 at 0.4690 0.3593 0.9433
Cu ×1 at 0.0000 0.0000 0.0000
Cu ×2 at 0.5806 1.0000 0.1938
Cu ×2 at 0.2113 0.9998 0.4050
O ×2 at 0.8772 0.3793 0.2517
O ×2 at 0.4770 0.3790 0.4518
O ×2 at 0.0755 0.3795 0.6517
O ×2 at 0.6749 0.3791 0.8516
O ×2 at 0.2745 0.3795 0.0517
O ×2 at 0.0325 0.1600 0.0641
O ×2 at 0.6591 0.1531 0.2696
O ×2 at 0.2029 0.1530 0.4536
O ×2 at 0.8584 0.1533 0.6688
O ×2 at 0.4014 0.1531 0.8526
O ×2 at 0.3774 0.3774 0.2514
O ×2 at 0.9763 0.3794 0.4519
O ×2 at 0.5751 0.3769 0.6509
O ×2 at 0.1762 0.3813 0.8521
O ×2 at 0.7730 0.3757 0.0499
O ×2 at 0.2868 0.9997 0.0992
O ×1 at 0.5000 0.0000 0.5000
Volume 866.9 Å³ per formula unit, formation energy -13063 kJ/mol

VO2
Space group Pma2 (No. 28), 48 atoms in the conventional cell
Cell: a = 7.590 Å, b = 8.404 Å, c = 8.492 Å
V ×2 at 0.7500 0.0160 0.0497
V ×4 at 0.9976 0.7966 0.2402
V ×2 at 0.5000 0.5000 0.9351
V ×2 at 0.7500 0.3013 0.7355
V ×2 at 0.2500 0.2846 0.7544
V ×2 at 0.7500 1.0000 0.4373
V ×2 at 0.0000 0.5000 0.5389
O ×2 at 0.5000 0.0000 0.4060
O ×4 at 0.5053 0.6524 0.7484
O ×2 at 0.7500 0.4959 0.5974
O ×2 at 0.5000 0.0000 0.1029
O ×2 at 0.2500 0.5052 0.9003
O ×2 at 0.7500 0.1540 0.2482
O ×2 at 0.7500 0.8483 0.2542
O ×2 at 0.7500 0.1621 0.5979
O ×2 at 0.2500 0.8430 0.9156
O ×2 at 0.7500 0.8342 0.9131
O ×4 at 0.9979 0.6564 0.4178
O ×4 at 0.5034 0.6619 0.0994
O ×2 at 0.7500 0.8374 0.6026
Volume 33.9 Å³ per formula unit, formation energy -716 kJ/mol

Na4Mg3SnP2S4O24
Space group P1 (No. 1), 114 atoms in the conventional cell
Cell: a = 8.675 Å, b = 8.675 Å, c = 21.746 Å, α = 90.17 °, β = 90.12 °, γ = 119.87 °
Na: neighbours 6 to 9 O at 2.25–3.04 Å
Mg: neighbours 6 O at 1.95–2.21 Å
Sn: neighbours 6 O at 1.95–2.10 Å
P: neighbours 4 O at 1.49–1.59 Å
S: neighbours 4 O at 1.44–1.51 Å
O: neighbours 0 to 1 S at 1.44–1.51 Å, 0 to 1 Mg at 1.95–2.21 Å, 0 to 3 Na at 2.25–3.04 Å, 0 to 1 P at 1.49–1.59 Å, 0 to 1 Sn at 1.95–2.10 Å
Volume 473.0 Å³ per formula unit, formation energy -8300 kJ/mol

CsBrO4
Space group I4_1/amd (No. 141), 24 atoms in the conventional cell, origin choice 2
Cell: a = 5.650 Å, c = 14.561 Å
Cs ×4 at 0.5000 0.7500 0.3750
Br ×4 at 0.5000 0.7500 0.8750
O ×16 at 0.7649 0.2500 0.4379
Volume 116.2 Å³ per formula unit, formation energy -301 kJ/mol

CdP2
Space group P4_12_12 (No. 92), 24 atoms in the conventional cell
Cell: a = 5.274 Å, c = 19.739 Å
Cd ×8 at 0.8727 0.3475 0.4520
P ×8 at 0.5199 0.5209 0.3741
P ×8 at 0.3085 0.7865 0.0650
Volume 68.6 Å³ per formula unit, formation energy -41 kJ/mol